Crystal structures of Ac (computed, ±7 meV/atom)

1) Fm-3m, 44.1 Å³ per formula unit, relative energy 4 meV/atom; a = 5.608 Å
   Ac (0.000, 0.000, 0.000): 12 Ac at 3.97 Å

2) R-3m, 44.2 Å³ per formula unit, relative energy 3 meV/atom; a = 3.981 Å, c = 28.957 Å
   Ac (0.000, 0.000, 0.000): 12 Ac at 3.95–3.98 Å
   Ac (0.667, 0.333, 0.111): 12 Ac at 3.95–3.98 Å

3) P6_3/mmc, 44.0 Å³ per formula unit, relative energy 0 meV/atom; a = 3.974 Å, c = 12.873 Å
   Ac (0.000, 0.000, 0.000): 12 Ac at 3.95–3.97 Å
   Ac (0.333, 0.667, 0.250): 12 Ac at 3.95–3.97 Å